Li3QBi2 (P-3m1), Q = La, Ce, Pr and Gd (calculated, ±0.05 eV/atom)

compound  a (Å)  c (Å)  Q–Bi distance (Å)  energy of formation (eV/atom)
Li3LaBi2  4.670  7.498  3.32               -0.868
Li3CeBi2  4.650  7.447  3.30               -0.853
Li3PrBi2  4.631  7.387  3.27               -0.854
Li3GdBi2  4.593  7.261  3.21               -0.815

---

Li3BiO4 polymorphs (±1.2 kcal/mol)

1) I-43m, 80.2 Å³ per formula unit, energy above the lowest 5.4 kcal/mol; a = 8.626 Å
   Li (0.881, 0.119, 0.402): 6 O at 1.96–2.48 Å
   Bi (0.641, 0.359, 0.359): 6 O at 2.00–2.22 Å
   O (0.871, 0.378, 0.378): 5 Li at 1.96–2.25 Å, 1 Bi at 2.00 Å
   O (0.886, 0.114, 0.114): 3 Bi at 2.22 Å, 3 Li at 2.48 Å
2) P4_2/mnm, 78.8 Å³ per formula unit, energy above the lowest 0.0 kcal/mol; a = 8.659 Å, c = 4.205 Å
   Li (0.369, 0.631, 0.500): 6 O at 2.12–2.21 Å
   Li (0.896, 0.387, 0.000): 6 O at 2.04–2.47 Å
   Bi (0.866, 0.134, 0.500): 6 O at 2.01–2.13 Å
   O (0.388, 0.612, 0.000): 4 Li at 2.12–2.47 Å, 2 Bi at 2.13 Å
   O (0.121, 0.634, 0.500): 1 Bi at 2.01 Å, 5 Li at 2.04–2.15 Å
   O (0.376, 0.376, 0.500): 2 Bi at 2.11 Å, 4 Li at 2.21–2.28 Å
3) P2/c, 80.2 Å³ per formula unit, energy above the lowest 0.5 kcal/mol; a = 5.167 Å, b = 6.219 Å, c = 5.250 Å, β = 108.1 °
   Li (0.500, 0.386, 0.750): 6 O at 2.11–2.26 Å
   Li (0.000, 0.153, 0.750): 6 O at 2.08–2.28 Å
   Li (0.000, 0.571, 0.750): 4 O at 2.01–2.07 Å
   Bi (0.500, 0.851, 0.750): 6 O at 2.02–2.15 Å
   O (0.750, 0.629, 0.983): 5 Li at 2.01–2.18 Å, 1 Bi at 2.02 Å
   O (0.733, 0.894, 0.488): 2 Bi at 2.11–2.15 Å, 3 Li at 2.15–2.28 Å

---

Li5BiO4 polymorphs (±1.5 kcal/mol)

A) P4_2/nmc, 106.5 Å³ per formula unit, energy above the lowest 1.4 kcal/mol; a = 13.314 Å, c = 4.806 Å
   Li: 4 O at 1.89–2.22 Å
   Bi: 4 O at 2.21–2.27 Å
   O: 4 to 6 Li at 1.89–2.22 Å, 1 Bi at 2.21–2.27 Å

B) Pbca, 108.7 Å³ per formula unit, energy above the lowest 0.0 kcal/mol; a = 9.016 Å, b = 9.697 Å, c = 9.946 Å
   Li: 3 to 4 O at 1.86–2.45 Å
   Bi: 4 O at 2.12–2.44 Å
   O: 4 to 5 Li at 1.86–2.45 Å, 1 Bi at 2.12–2.44 Å

---

Li8BiO6 polymorphs (±2 kcal/mol)

A) R-3, 140.9 Å³ per formula unit, relative energy 0.0 kcal/mol; a = 5.553 Å, c = 15.828 Å
   Li (0.650, 0.629, 0.122): 4 O at 1.88–2.00 Å
   Li (0.333, 0.667, 0.019): 3 O at 2.10 Å
   Bi (0.000, 0.000, 0.000): 6 O at 2.23 Å
   O (0.651, 0.645, 0.248): 5 Li at 1.88–2.10 Å, 1 Bi at 2.23 Å
B) P6_3cm, 152.8 Å³ per formula unit, relative energy 11.0 kcal/mol; a = 5.724 Å, c = 10.774 Å
   Li (0.673, 0.673, 0.267): 4 O at 1.99–2.10 Å
   Li (0.591, 0.591, 0.629): 4 O at 1.93–2.40 Å
   Li (0.667, 0.333, 0.904): 4 O at 1.91–2.03 Å
   Bi (0.000, 0.000, 0.484): 4 O at 2.09 Å
   O (0.640, 0.640, 0.451): 4 Li at 1.91–1.99 Å, 1 Bi at 2.09 Å
   O (0.667, 0.333, 0.715): 7 Li at 1.97–2.03 Å
   O (0.000, 0.000, 0.679): 6 Li at 2.10–2.40 Å, 1 Bi at 2.10 Å

---

Li3Bi polymorphs (±7 meV/atom)

a) Fm-3m, 72.8 Å³ per formula unit, energy above the lowest 0 meV/atom; a = 6.629 Å
   Li (0.250, 0.250, 0.250): 4 Bi at 2.87 Å, 4 Li at 2.87 Å
   Li (0.000, 0.000, 0.000): 8 Li at 2.87 Å, 6 Bi at 3.31 Å
   Bi (0.000, 0.500, 0.000): 14 Li at 2.87–3.31 Å
b) P6_3/mmc, 81.6 Å³ per formula unit, energy above the lowest 1 meV/atom; a = 4.730 Å, c = 8.418 Å
   Li (0.333, 0.667, 0.913): 7 Li at 2.75–3.10 Å, 4 Bi at 2.84–3.06 Å
   Li (0.000, 0.000, 0.250): 3 Bi at 2.73 Å, 6 Li at 3.06 Å
   Bi (0.667, 0.333, 0.750): 11 Li at 2.73–3.06 Å

---

Li2BiO3 polymorphs (±0.9 kcal/mol)

A) Cmmm, 72.3 Å³ per formula unit, relative energy 5.9 kcal/mol
   Li: 5 O at 1.91–2.29 Å
   Bi: 6 O at 2.18–2.22 Å
   O: 3 to 4 Li at 1.91–2.29 Å, 2 Bi at 2.18–2.22 Å
B) P1, 74.1 Å³ per formula unit, relative energy 2.8 kcal/mol
   Li: 3 to 5 O at 1.87–2.42 Å
   Bi: 6 O at 2.06–2.75 Å
   O: 2 to 4 Li at 1.87–2.42 Å, 2 Bi at 2.06–2.75 Å
C) P1, 70.4 Å³ per formula unit, relative energy 0.0 kcal/mol
   Li: 4 to 5 O at 1.92–2.47 Å
   Bi: 6 O at 2.04–2.66 Å
   O: 2 to 4 Li at 1.92–2.47 Å, 2 Bi at 2.04–2.66 Å
D) C2/c, 68.6 Å³ per formula unit, relative energy 6.4 kcal/mol
   Li: 4 to 6 O at 2.00–2.29 Å
   Bi: 6 O at 2.09–2.38 Å
   O: 2 to 4 Li at 2.00–2.29 Å, 2 Bi at 2.09–2.38 Å

---

GMg14Bi (P-6m2), G = Li, Na and Rb (±1.2 kcal/mol per atom)

| compound | a (Å) | c (Å) | volume per formula unit (Å³) | G–Mg distance (Å) | formation energy from the elements (kcal/mol) |
| --- | --- | --- | --- | --- | --- |
| LiMg14Bi | 6.377 | 10.379 | 365.6 | 3.15 | -11 |
| NaMg14Bi | 6.446 | 10.470 | 376.8 | 3.22 | 1 |
| RbMg14Bi | 6.618 | 10.655 | 404.2 | 3.31 | 41 |

---

MgBi2 polymorphs (±7 meV/atom)

a) Immm, 85.4 Å³ per formula unit, relative energy 0 meV/atom
   Mg: 8 Bi at 3.15 Å, 2 Mg at 3.42 Å
   Bi: 4 Mg at 3.15 Å, 3 Bi at 3.24–3.42 Å
b) C2/m, 86.6 Å³ per formula unit, relative energy 30 meV/atom
   Mg: 6 Bi at 3.06–3.19 Å, 4 Mg at 3.44–3.47 Å
   Bi: 3 Mg at 3.11 Å, 6 Bi at 3.33–3.69 Å
   Bi: 3 Mg at 3.06–3.19 Å, 5 Bi at 3.15–3.69 Å
c) P2_1/m, 86.0 Å³ per formula unit, relative energy 0 meV/atom
   Mg: 8 Bi at 3.07–3.31 Å, 2 Mg at 3.35 Å
   Bi: 2 Mg at 3.07–3.17 Å, 6 Bi at 3.20–3.68 Å
   Bi: 6 Mg at 3.09–3.31 Å, 4 Bi at 3.35–3.68 Å
d) Cmcm, 84.9 Å³ per formula unit, relative energy 12 meV/atom
   Mg: 6 Bi at 2.97–3.23 Å, 2 Mg at 3.36 Å
   Bi: 4 Bi at 3.21–3.36 Å, 2 Mg at 3.23 Å
   Bi: 4 Mg at 2.97–3.05 Å, 2 Bi at 3.36 Å
e) C2/m, 85.7 Å³ per formula unit, relative energy 2 meV/atom
   Mg: 7 Bi at 3.06–3.49 Å, 5 Mg at 3.36–3.44 Å
   Bi: 3 Mg at 3.06–3.07 Å, 5 Bi at 3.17–3.68 Å
   Bi: 4 Mg at 3.14–3.49 Å, 6 Bi at 3.17–3.68 Å
f) P-1, 86.0 Å³ per formula unit, relative energy 0 meV/atom
   Mg: 8 Bi at 3.07–3.32 Å, 2 Mg at 3.36 Å
   Bi: 6 Mg at 3.09–3.32 Å, 4 Bi at 3.36–3.68 Å
   Bi: 2 Mg at 3.07–3.17 Å, 6 Bi at 3.19–3.68 Å
g) C2/c, 87.1 Å³ per formula unit, relative energy 17 meV/atom
   Mg: 8 Bi at 3.04–3.46 Å
   Bi: 4 Mg at 3.04–3.46 Å, 4 Bi at 3.19–3.69 Å